# Crystal structures of Co5LaH4 (calculated, ±7 meV/atom)

1) Cmmm, 97.8 Å³ per formula unit, energy above the lowest 4 meV/atom; a = 5.430 Å, b = 8.964 Å, c = 4.017 Å
   La (0.500, 0.000, 0.000): 8 H at 2.40–2.62 Å
   Co (0.500, 0.636, 0.000): 2 H at 1.70 Å, 3 Co at 2.35–2.43 Å
   Co (0.750, 0.750, 0.500): 4 H at 1.65–2.01 Å
   Co (0.500, 0.500, 0.500): 4 Co at 2.35 Å
   H (0.500, 0.854, 0.500): 2 Co at 1.65 Å, 2 La at 2.40 Å
   H (0.750, 0.750, 0.000): 4 Co at 1.70–2.01 Å, 2 La at 2.62 Å
2) Cmm2, 97.7 Å³ per formula unit, energy above the lowest 0 meV/atom; a = 5.385 Å, b = 8.840 Å, c = 4.105 Å
   La (0.000, 0.500, 0.008): 8 H at 2.40–2.60 Å
   Co (0.000, 0.000, 0.490): 8 Co at 2.36–2.59 Å
   Co (0.750, 0.250, 0.495): 4 H at 1.64–2.38 Å, 2 Co at 2.59 Å
   Co (0.000, 0.137, 0.985): 2 H at 1.72 Å, 3 Co at 2.36–2.42 Å
   H (0.750, 0.250, 0.074): 4 Co at 1.72–2.38 Å, 2 La at 2.60 Å
   H (0.000, 0.356, 0.513): 2 Co at 1.64 Å, 2 La at 2.40–2.43 Å

* * *

# Crystal structures of SrLa4Cr5O15 (±16 kJ/mol)

1) P1, 286.6 Å³ per formula unit, energy above the lowest 0.0 kJ/mol; a = 5.433 Å, b = 6.682 Å, c = 8.649 Å, α = 74.8 °, β = 71.7 °, γ = 89.8 °
   Sr: 12 O at 2.61–3.07 Å
   La: 12 O at 2.50–3.04 Å
   Cr: 6 O at 1.88–1.98 Å
   O: 2 Cr at 1.88–1.98 Å, 2 to 4 La at 2.50–3.04 Å, 0 to 2 Sr at 2.61–3.07 Å
2) Cm, 285.7 Å³ per formula unit, energy above the lowest 12.0 kJ/mol; a = 16.340 Å, b = 5.449 Å, c = 6.669 Å, β = 105.8 °
   Sr: 12 O at 2.73–2.81 Å
   La: 12 O at 2.62–2.83 Å
   Cr: 6 O at 1.88–1.96 Å
   O: 2 Cr at 1.88–1.96 Å, 2 to 4 La at 2.62–2.83 Å, 0 to 2 Sr at 2.73–2.81 Å